## Relaxed crystal structures (computed, ±0.7 kcal/mol per atom)

### Li2MnP2O7
Space group P2_1 (No. 4), 48 atoms in the conventional cell
Cell: a = 7.224 Å, b = 8.470 Å, c = 9.527 Å, β = 109.30 °
Li ×2; neighbours 5 O at 1.97–2.20 Å
Li ×2; neighbours 4 O at 1.98–2.18 Å
Li ×2; neighbours 4 O at 1.96–2.06 Å
Li ×2; neighbours 5 O at 1.96–2.22 Å
Mn ×2; neighbours 6 O at 2.05–2.34 Å
Mn ×2; neighbours 6 O at 2.11–2.28 Å
P ×2; neighbours 4 O at 1.51–1.61 Å
P ×2; neighbours 4 O at 1.52–1.60 Å
P ×2; neighbours 4 O at 1.51–1.61 Å
P ×2; neighbours 4 O at 1.51–1.59 Å
O ×2; neighbours 1 P at 1.51 Å, 1 Li at 1.97 Å, 1 Mn at 2.11 Å
O ×2; neighbours 1 P at 1.51 Å, 1 Li at 2.00 Å, 1 Mn at 2.06 Å
O ×2; neighbours 1 P at 1.51 Å, 1 Mn at 2.05 Å, 1 Li at 2.07 Å
O ×2; neighbours 2 P at 1.59 Å
O ×2; neighbours 1 P at 1.52 Å, 1 Li at 1.98 Å, 1 Mn at 2.27 Å
O ×2; neighbours 1 P at 1.52 Å, 2 Li at 2.00–2.03 Å, 1 Mn at 2.28 Å
O ×2; neighbours 1 P at 1.52 Å, 1 Mn at 2.13 Å, 1 Li at 2.20 Å
O ×2; neighbours 2 P at 1.61 Å, 1 Li at 2.14 Å
O ×2; neighbours 1 P at 1.52 Å, 2 Li at 2.02–2.18 Å, 1 Mn at 2.34 Å
O ×2; neighbours 1 P at 1.52 Å, 2 Li at 2.06 Å, 1 Mn at 2.28 Å
O ×2; neighbours 1 P at 1.51 Å, 1 Mn at 2.12 Å, 1 Li at 2.22 Å
O ×2; neighbours 1 P at 1.51 Å, 1 Li at 1.96 Å, 1 Mn at 2.14 Å
O ×2; neighbours 1 P at 1.52 Å, 2 Li at 2.00–2.06 Å, 1 Mn at 2.16 Å
O ×2; neighbours 1 P at 1.52 Å, 2 Li at 1.96–2.22 Å, 1 Mn at 2.19 Å
Volume 137.5 Å³ per formula unit, formation energy -709 kcal/mol

---

### SrNiP2O7
Space group P2_1/c (No. 14), 44 atoms in the conventional cell
Cell: a = 5.250 Å, b = 8.223 Å, c = 13.597 Å, β = 112.49 °
Sr ×4; neighbours 9 O at 2.49–3.21 Å
Ni ×4; neighbours 5 O at 1.97–2.06 Å
P ×4; neighbours 4 O at 1.52–1.60 Å
P ×4; neighbours 4 O at 1.51–1.59 Å
O ×4; neighbours 1 P at 1.52 Å, 1 Ni at 2.03 Å, 2 Sr at 2.76–3.21 Å
O ×4; neighbours 1 P at 1.52 Å, 1 Ni at 2.05 Å, 1 Sr at 2.67 Å
O ×4; neighbours 1 P at 1.51 Å, 2 Sr at 2.49–2.53 Å
O ×4; neighbours 2 P at 1.59 Å
O ×4; neighbours 1 P at 1.51 Å, 1 Ni at 1.97 Å, 1 Sr at 2.63 Å
O ×4; neighbours 1 P at 1.53 Å, 1 Ni at 2.02 Å, 1 Sr at 2.55 Å
O ×4; neighbours 1 P at 1.53 Å, 1 Ni at 2.06 Å, 2 Sr at 2.55–2.77 Å
Volume 135.6 Å³ per formula unit, formation energy -674 kcal/mol

---

### Na6Ta4Nb4Si11SO48
Space group P1 (No. 1), 222 atoms in the conventional cell
Cell: a = 8.816 Å, b = 15.264 Å, c = 22.132 Å, α = 89.90 °, β = 89.84 °, γ = 89.87 °
Na: neighbours 6 to 8 O at 2.31–3.02 Å
Ta: neighbours 6 O at 1.87–2.19 Å
Nb: neighbours 6 O at 1.85–2.25 Å
Si: neighbours 4 O at 1.59–1.65 Å
S: neighbours 4 O at 1.46 Å
O: neighbours 0 to 1 S at 1.46 Å, 0 to 1 Nb at 1.85–2.25 Å, 0 to 1 Si at 1.59–1.65 Å, 0 to 2 Na at 2.31–3.02 Å, 0 to 1 Ta at 1.87–2.19 Å
Volume 992.7 Å³ per formula unit, formation energy -4947 kcal/mol


## Relaxed crystal structures (±0.05 eV per atom)

BaCuReO5
Space group P4mm (No. 99), 8 atoms in the conventional cell
Cell: a = 3.751 Å, c = 7.717 Å
Ba ×1 at 0.5000 0.5000 0.0242; neighbours 12 O at 2.60–3.40 Å
Cu ×1 at 0.0000 0.0000 0.2946; neighbours 4 O at 1.90 Å
Re ×1 at 0.0000 0.0000 0.6678; neighbours 5 O at 1.85–1.88 Å
O ×2 at 0.5000 0.0000 0.6574; neighbours 2 Re at 1.88 Å, 2 Ba at 3.40 Å
O ×2 at 0.5000 0.0000 0.2576; neighbours 2 Cu at 1.90 Å, 2 Ba at 2.60 Å
O ×1 at 0.0000 0.0000 0.9081; neighbours 1 Re at 1.85 Å, 4 Ba at 2.80 Å
Volume 108.6 Å³ per formula unit, formation energy -11.70 eV per formula unit

---

PrZn
Space group Pm-3m (No. 221), 2 atoms in the conventional cell
Cell: a = 3.656 Å
Pr ×1 at 0.5000 0.5000 0.5000; neighbours 8 Zn at 3.17 Å, 6 Pr at 3.66 Å
Zn ×1 at 0.0000 0.0000 0.0000; neighbours 8 Pr at 3.17 Å
Volume 48.9 Å³ per formula unit, formation energy -0.69 eV per formula unit

---

Mg14SiSb
Space group P-6m2 (No. 187), 16 atoms in the conventional cell
Cell: a = 6.260 Å, c = 10.268 Å
Mg ×3 at 0.6631 0.8315 0.0000; neighbours 10 Mg at 3.08–3.16 Å, 2 Si at 3.13 Å
Mg ×3 at 0.6675 0.8338 0.5000; neighbours 10 Mg at 3.12–3.21 Å, 2 Sb at 3.13 Å
Mg ×6 at 0.8332 0.1668 0.2417; neighbours 1 Si at 3.07 Å, 10 Mg at 3.08–3.21 Å, 1 Sb at 3.21 Å
Mg ×2 at 0.3333 0.6667 0.2508; neighbours 12 Mg at 3.13 Å
Si ×1 at 0.6667 0.3333 0.0000; neighbours 12 Mg at 3.07–3.13 Å
Sb ×1 at 0.6667 0.3333 0.5000; neighbours 12 Mg at 3.13–3.21 Å
Volume 348.4 Å³ per formula unit, formation energy -0.22 eV per formula unit